Mixtures of solids and their lowest-energy products at 0 K (calculated, from a machine-learned potential)

Ir2S3 + 2 Ga -> 2 Ir + Ga2S3   -200 ± 20 kJ/mol
AsBr3 + DyBr3: no products of lower energy found
3 PbS2 + Nd2S3 -> 2 S + 2 NdS2 + 3 PbS   -52 ± 50 kJ/mol
ZnCl2 + Pb: no products of lower energy found
CeF4 + Cs -> CeF3 + CsF   -361 ± 11 kJ/mol
Gd2Te3 + 6 Li -> 2 Gd + 3 Li2Te   -253 ± 40 kJ/mol
PdI2 + 2 Hg2I2 -> 3 HgI2 + PdHg   -79 ± 8 kJ/mol
Hf3N4 + Ta3N5: no products of lower energy found
V2O5 + Np2O5: no products of lower energy found
HfSe2 + Ag2Se: no products of lower energy found

* * *

YBr3 + NbBr5: no products of lower energy found

Dy2Te3 + Er -> 2 DyTe + ErTe
Formation energies (kcal/mol): Dy2Te3 -191; Er 0; DyTe -73; ErTe -69.
ΔE = 2×(-73) + 1×(-69) − 1×(-191) − 1×(0) = -24 ± 5 kcal/mol

CoO + Sm2O3: no products of lower energy found

ZnSe + Rh: no products of lower energy found

* * *

CdCl2 + AcCl3: no products of lower energy found
ZnCl2 + SnCl2: no products of lower energy found
ScI3 + CoI2: no products of lower energy found